# Crystal structures (calculated, ±0.03 eV/atom)

In6WO12
Space group R-3 (No. 148), 57 atoms in the conventional cell
Cell: a = 9.451 Å, c = 8.899 Å
In ×18 at 0.7509 0.7837 0.6437; neighbours 7 O at 2.06–2.80 Å
W ×3 at 0.0000 0.0000 0.0000; neighbours 6 O at 1.92 Å
O ×18 at 0.7816 0.8009 0.3944; neighbours 4 In at 2.06–2.23 Å
O ×18 at 0.1557 0.5063 0.5476; neighbours 1 W at 1.92 Å, 3 In at 2.20–2.80 Å
Volume 229.4 Å³ per formula unit, formation energy -1.975 eV/atom

---

In2WO6
Space group P2_12_12_1 (No. 19), 72 atoms in the conventional cell
Cell: a = 4.799 Å, b = 8.867 Å, c = 20.420 Å
In ×4 at 0.4962 0.6283 0.9379; neighbours 6 O at 2.10–2.31 Å
In ×4 at 0.4935 0.6434 0.1713; neighbours 6 O at 2.08–2.22 Å
In ×4 at 0.5021 0.7110 0.4333; neighbours 6 O at 2.07–2.28 Å
In ×4 at 0.4991 0.6871 0.7002; neighbours 6 O at 2.13–2.25 Å
W ×4 at 0.9937 0.5064 0.0602; neighbours 6 O at 1.88–1.96 Å
W ×4 at 0.9938 0.5035 0.8116; neighbours 6 O at 1.91–1.94 Å
O ×4 at 0.2255 0.5095 0.7354; neighbours 1 W at 1.91 Å, 2 In at 2.16 Å
O ×4 at 0.7264 0.5181 0.6379; neighbours 1 W at 1.92 Å, 2 In at 2.08–2.25 Å
O ×4 at 0.7308 0.5217 0.3883; neighbours 1 W at 1.91 Å, 2 In at 2.12–2.21 Å
O ×4 at 0.2709 0.5229 0.4863; neighbours 1 W at 1.90 Å, 2 In at 2.10–2.28 Å
O ×4 at 0.2811 0.6392 0.6089; neighbours 1 W at 1.96 Å, 2 In at 2.07–2.18 Å
O ×4 at 0.7251 0.6483 0.5188; neighbours 1 W at 1.92 Å, 2 In at 2.07–2.12 Å
O ×4 at 0.2744 0.6546 0.3477; neighbours 1 W at 1.94 Å, 2 In at 2.12–2.16 Å
O ×4 at 0.7272 0.6395 0.2650; neighbours 1 W at 1.91 Å, 2 In at 2.14–2.22 Å
O ×4 at 0.2178 0.6539 0.8551; neighbours 1 W at 1.93 Å, 2 In at 2.16 Å
O ×4 at 0.2107 0.6686 0.0937; neighbours 1 W at 1.90 Å, 2 In at 2.10–2.17 Å
O ×4 at 0.7690 0.6586 0.0245; neighbours 1 W at 1.88 Å, 2 In at 2.22–2.31 Å
O ×4 at 0.7710 0.6680 0.7820; neighbours 1 W at 1.91 Å, 2 In at 2.13–2.20 Å
Volume 108.6 Å³ per formula unit, formation energy -2.046 eV/atom